Crystal structures (calculated, ±3 kJ/mol per atom)

CoFeV4O12
Space group C2 (No. 5), 36 atoms in the conventional cell
Cell: a = 9.934 Å, b = 8.943 Å, c = 5.794 Å, β = 111.00 °
V ×4 at 0.7979 0.5902 0.0098; neighbours 4 O at 1.65–1.77 Å
V ×4 at 0.7981 0.4093 0.5111; neighbours 4 O at 1.65–1.77 Å
Fe ×2 at 0.0000 0.9168 0.0000; neighbours 6 O at 2.04–2.17 Å
Co ×2 at 0.0000 0.0849 0.5000; neighbours 6 O at 2.03–2.14 Å
O ×4 at 0.6163 0.4196 0.3957; neighbours 1 V at 1.69 Å, 1 Co at 2.09 Å, 1 Fe at 2.17 Å
O ×4 at 0.8533 0.2346 0.5283; neighbours 1 V at 1.65 Å, 1 Co at 2.03 Å
O ×4 at 0.6156 0.5809 0.8900; neighbours 1 V at 1.69 Å, 1 Fe at 2.10 Å, 1 Co at 2.14 Å
O ×4 at 0.8625 0.5085 0.3071; neighbours 2 V at 1.77 Å
O ×4 at 0.8640 0.4912 0.8086; neighbours 2 V at 1.77 Å
O ×4 at 0.8540 0.7646 0.0288; neighbours 1 V at 1.65 Å, 1 Fe at 2.04 Å
Volume 240.3 Å³ per formula unit, formation energy -3721 kJ/mol

---

CoFeVO4
Space group Imma (No. 74), 28 atoms in the conventional cell
Cell: a = 5.912 Å, b = 5.926 Å, c = 8.407 Å
V ×4 at 0.5000 0.7500 0.6284; neighbours 4 O at 1.88 Å
Fe ×4 at 0.5000 0.5000 0.0000; neighbours 6 O at 2.02–2.04 Å
Co ×4 at 0.7500 0.2500 0.7500; neighbours 6 O at 2.07–2.10 Å
O ×8 at 0.5000 0.0064 0.7602; neighbours 1 V at 1.88 Å, 1 Fe at 2.02 Å, 2 Co at 2.07 Å
O ×8 at 0.2631 0.2500 0.9998; neighbours 1 V at 1.89 Å, 2 Fe at 2.04 Å, 1 Co at 2.10 Å
Volume 73.6 Å³ per formula unit, formation energy -1232 kJ/mol

* * *

Crystal structure

ZnCo3Fe8O16
Space group P-4m2 (No. 115), 28 atoms in the conventional cell
Cell: a = 5.935 Å, c = 8.393 Å
Zn ×1; neighbours 4 O at 1.97 Å
Fe ×4; neighbours 6 O at 2.01 Å
Fe ×4; neighbours 6 O at 2.01 Å
Co ×1; neighbours 4 O at 1.97 Å
Co ×2; neighbours 4 O at 1.97 Å
O ×4; neighbours 1 Co at 1.97 Å, 3 Fe at 2.02 Å
O ×4; neighbours 1 Co at 1.97 Å, 3 Fe at 2.02 Å
O ×4; neighbours 1 Zn at 1.97 Å, 3 Fe at 2.01 Å
O ×4; neighbours 1 Co at 1.97 Å, 3 Fe at 2.02 Å
Volume 295.7 Å³ per formula unit, formation energy -4450 kJ/mol